Crystal structure (computed, machine-learned potential, ±0.7 kcal/mol per atom)

### Li3Mn2V3O12
Space group P2_1/c (No. 14), 80 atoms in the conventional cell
Cell: a = 8.683 Å, b = 8.944 Å, c = 14.771 Å, β = 123.14 °
Li ×4 at 0.8867 0.8975 0.3072; neighbours 4 O at 1.90–2.13 Å
Li ×4 at 0.2113 0.4714 0.6539; neighbours 4 O at 1.91–2.00 Å
Li ×4 at 0.4981 0.2180 0.8201; neighbours 4 O at 1.99–2.12 Å
Mn ×4 at 0.8574 0.9809 0.1076; neighbours 6 O at 1.87–2.29 Å
Mn ×4 at 0.3777 0.0324 0.6200; neighbours 6 O at 1.87–2.16 Å
V ×4 at 0.0611 0.7507 0.5148; neighbours 4 O at 1.65–1.74 Å
V ×4 at 0.7618 0.6235 0.1422; neighbours 4 O at 1.68–1.76 Å
V ×4 at 0.4644 0.8890 0.8518; neighbours 4 O at 1.68–1.75 Å
O ×4 at 0.1040 0.1235 0.5459; neighbours 1 V at 1.65 Å, 1 Li at 2.13 Å, 1 Mn at 2.16 Å
O ×4 at 0.6615 0.1081 0.0934; neighbours 1 V at 1.68 Å, 1 Mn at 1.96 Å
O ×4 at 0.9579 0.3612 0.3958; neighbours 1 V at 1.73 Å, 1 Li at 1.94 Å, 1 Mn at 1.95 Å
O ×4 at 0.3653 0.4134 0.8020; neighbours 1 V at 1.73 Å, 2 Li at 1.91–2.03 Å, 1 Mn at 2.15 Å
O ×4 at 0.0186 0.6472 0.4032; neighbours 1 V at 1.74 Å, 1 Mn at 1.89 Å, 1 Li at 2.00 Å
O ×4 at 0.7861 0.8187 0.1567; neighbours 1 V at 1.76 Å, 1 Mn at 1.87 Å, 1 Li at 2.02 Å
O ×4 at 0.6419 0.5801 0.0093; neighbours 1 V at 1.69 Å, 1 Mn at 1.87 Å
O ×4 at 0.3602 0.0158 0.7439; neighbours 1 V at 1.75 Å, 1 Mn at 1.92 Å, 2 Li at 2.00–2.12 Å
O ×4 at 0.4881 0.7134 0.8108; neighbours 1 V at 1.73 Å, 1 Mn at 1.93 Å, 1 Li at 2.00 Å
O ×4 at 0.2756 0.8326 0.5775; neighbours 1 V at 1.73 Å, 1 Mn at 1.94 Å, 1 Li at 1.99 Å
O ×4 at 0.9632 0.5324 0.2113; neighbours 1 V at 1.68 Å, 1 Li at 1.90 Å, 1 Mn at 2.29 Å
O ×4 at 0.6803 0.9590 0.9342; neighbours 1 V at 1.70 Å, 1 Li at 1.98 Å, 1 Mn at 2.16 Å
Volume 240.1 Å³ per formula unit, formation energy -1066 kcal/mol

* * *

Crystal structures

Li2MnVP3O12
Space group P1 (No. 1), 38 atoms in the conventional cell
Cell: a = 8.149 Å, b = 8.195 Å, c = 8.658 Å, α = 63.25 °, β = 89.67 °, γ = 60.99 °
Li ×1 at 0.2720 0.0646 0.8558; neighbours 4 O at 1.85–2.12 Å
Li ×1 at 0.7441 0.9303 0.1373; neighbours 4 O at 1.86–2.33 Å
Li ×1 at 0.3118 0.6133 0.1333; neighbours 4 O at 1.92–2.03 Å
Li ×1 at 0.0631 0.1882 0.1281; neighbours 4 O at 1.94–2.12 Å
Mn ×1 at 0.1494 0.7137 0.4321; neighbours 6 O at 1.87–2.23 Å
Mn ×1 at 0.8497 0.2881 0.5705; neighbours 6 O at 1.88–2.21 Å
V ×1 at 0.6569 0.6878 0.9462; neighbours 6 O at 1.78–2.03 Å
V ×1 at 0.3525 0.3066 0.0408; neighbours 6 O at 1.76–1.98 Å
P ×1 at 0.2558 0.7849 0.7542; neighbours 4 O at 1.50–1.60 Å
P ×1 at 0.9655 0.4998 0.7450; neighbours 4 O at 1.50–1.58 Å
P ×1 at 0.5437 0.2059 0.7404; neighbours 4 O at 1.48–1.64 Å
P ×1 at 0.4576 0.7973 0.2474; neighbours 4 O at 1.48–1.57 Å
P ×1 at 0.0298 0.4993 0.2507; neighbours 4 O at 1.50–1.56 Å
P ×1 at 0.7401 0.2196 0.2513; neighbours 4 O at 1.50–1.57 Å
O ×1 at 0.2270 0.6194 0.9093; neighbours 1 P at 1.54 Å, 1 V at 1.94 Å, 1 Li at 2.03 Å
O ×1 at 0.1399 0.9987 0.7452; neighbours 1 P at 1.50 Å, 1 Li at 1.85 Å, 1 Mn at 2.21 Å
O ×1 at 0.4797 0.7036 0.8117; neighbours 1 P at 1.60 Å, 1 V at 1.78 Å
O ×1 at 0.8366 0.6529 0.8099; neighbours 1 P at 1.53 Å, 1 V at 1.87 Å
O ×1 at 0.1601 0.3082 0.8997; neighbours 1 P at 1.58 Å, 2 Li at 1.97–2.12 Å, 1 V at 1.98 Å
O ×1 at 0.5029 0.2685 0.8975; neighbours 1 P at 1.64 Å, 1 V at 1.76 Å, 1 Li at 2.33 Å
O ×1 at 0.2205 0.7947 0.5799; neighbours 1 P at 1.50 Å, 1 Mn at 1.89 Å
O ×1 at 0.8760 0.3842 0.7253; neighbours 1 P at 1.51 Å, 1 Mn at 1.89 Å
O ×1 at 0.0031 0.6251 0.5746; neighbours 1 P at 1.50 Å, 1 Mn at 1.87 Å
O ×1 at 0.5238 0.0095 0.8147; neighbours 1 P at 1.53 Å, 1 Li at 1.94 Å, 1 V at 1.99 Å
O ×1 at 0.7520 0.1392 0.7470; neighbours 1 P at 1.50 Å, 1 Mn at 1.93 Å
O ×1 at 0.3923 0.3942 0.5711; neighbours 1 P at 1.48 Å, 1 Mn at 2.09 Å
O ×1 at 0.6064 0.6022 0.4148; neighbours 1 P at 1.48 Å, 1 Mn at 2.08 Å
O ×1 at 0.2446 0.8749 0.2593; neighbours 1 P at 1.55 Å, 1 Li at 1.94 Å, 1 Mn at 1.95 Å
O ×1 at 0.4834 0.9899 0.1891; neighbours 1 P at 1.55 Å, 1 V at 1.96 Å, 1 Li at 2.03 Å
O ×1 at 0.0118 0.3633 0.4281; neighbours 1 P at 1.50 Å, 1 Mn at 1.93 Å
O ×1 at 0.1168 0.6251 0.2608; neighbours 1 P at 1.54 Å, 1 Li at 1.92 Å, 1 Mn at 1.99 Å
O ×1 at 0.7927 0.1880 0.4333; neighbours 1 P at 1.50 Å, 1 Mn at 1.88 Å
O ×1 at 0.4587 0.7554 0.0878; neighbours 1 P at 1.57 Å, 2 Li at 1.97–2.12 Å, 1 V at 2.03 Å
O ×1 at 0.8259 0.6801 0.1117; neighbours 1 P at 1.56 Å, 1 Li at 1.94 Å, 1 V at 1.95 Å
O ×1 at 0.1612 0.3519 0.1788; neighbours 1 P at 1.55 Å, 1 V at 1.95 Å, 1 Li at 2.05 Å
O ×1 at 0.5192 0.3162 0.1920; neighbours 1 P at 1.55 Å, 1 V at 1.95 Å, 1 Li at 1.99 Å
O ×1 at 0.8597 0.0097 0.2505; neighbours 1 P at 1.51 Å, 1 Li at 1.86 Å, 1 Mn at 2.23 Å
O ×1 at 0.7901 0.3785 0.1083; neighbours 1 P at 1.57 Å, 1 V at 1.93 Å, 1 Li at 1.95 Å
Volume 217.2 Å³ per formula unit, formation energy -1084 kcal/mol

Li3MnVP3O12
Space group P1 (No. 1), 80 atoms in the conventional cell
Cell: a = 9.518 Å, b = 9.713 Å, c = 9.723 Å, α = 84.53 °, β = 87.24 °, γ = 87.33 °
Li: neighbours 3 to 5 O at 1.83–2.47 Å
Mn: neighbours 6 O at 1.86–2.34 Å, 0 to 1 V at 2.84 Å
V: neighbours 6 O at 1.90–2.09 Å, 0 to 2 V at 2.86 Å, 0 to 1 Mn at 2.84 Å
P: neighbours 4 O at 1.50–1.59 Å
O: neighbours 1 P at 1.50–1.59 Å, 0 to 2 Mn at 1.86–2.34 Å, 0 to 3 Li at 1.83–2.47 Å, 0 to 2 V at 1.90–2.09 Å
Volume 223.2 Å³ per formula unit, formation energy -1167 kcal/mol

Li6MnV3P6O24
Space group P1 (No. 1), 80 atoms in the conventional cell
Cell: a = 8.518 Å, b = 8.547 Å, c = 12.005 Å, α = 90.02 °, β = 91.07 °, γ = 90.71 °
Li: neighbours 4 O at 1.90–2.13 Å
Mn: neighbours 6 O at 1.86–2.33 Å
V: neighbours 6 O at 1.89–2.16 Å
P: neighbours 4 O at 1.49–1.55 Å
O: neighbours 1 P at 1.49–1.55 Å, 0 to 2 Li at 1.90–2.13 Å, 0 to 1 V at 1.89–2.16 Å, 0 to 1 Mn at 1.86–2.33 Å
Volume 436.9 Å³ per formula unit, formation energy -2401 kcal/mol

Li6MnV3P6O24
Space group P-1 (No. 2), 80 atoms in the conventional cell
Cell: a = 8.281 Å, b = 8.842 Å, c = 14.397 Å, α = 106.46 °, β = 90.59 °, γ = 117.10 °
Li ×2 at 0.0116 0.3513 0.0847; neighbours 4 O at 1.93–2.22 Å
Li ×2 at 0.5528 0.3579 0.8805; neighbours 4 O at 1.92–2.14 Å
Li ×2 at 0.0468 0.3495 0.3814; neighbours 4 O at 1.92–2.19 Å
Li ×2 at 0.4788 0.3549 0.2102; neighbours 4 O at 1.87–2.14 Å
Li ×2 at 0.9811 0.3576 0.7110; neighbours 4 O at 1.90–2.18 Å
Li ×2 at 0.5104 0.3584 0.5837; neighbours 4 O at 1.92–2.15 Å
Mn ×2 at 0.9741 0.9377 0.8230; neighbours 6 O at 1.89–2.21 Å
V ×2 at 0.7251 0.4488 0.0744; neighbours 6 O at 1.99–2.02 Å
V ×2 at 0.2277 0.4552 0.5751; neighbours 6 O at 1.96–2.03 Å
V ×2 at 0.4644 0.9309 0.3226; neighbours 6 O at 1.92–2.09 Å
P ×2 at 0.8403 0.2489 0.8744; neighbours 4 O at 1.50–1.57 Å
P ×2 at 0.7673 0.2438 0.2290; neighbours 4 O at 1.49–1.57 Å
P ×2 at 0.2746 0.2518 0.0183; neighbours 4 O at 1.51–1.57 Å
P ×2 at 0.7727 0.2493 0.5197; neighbours 4 O at 1.50–1.57 Å
P ×2 at 0.3339 0.2476 0.3730; neighbours 4 O at 1.50–1.56 Å
P ×2 at 0.2742 0.2534 0.7280; neighbours 4 O at 1.48–1.57 Å
O ×2 at 0.0141 0.4018 0.8536; neighbours 1 P at 1.57 Å, 2 Li at 1.97–2.22 Å, 1 V at 2.02 Å
O ×2 at 0.8248 0.3066 0.9835; neighbours 1 P at 1.53 Å, 1 Li at 1.93 Å, 1 V at 2.00 Å
O ×2 at 0.3687 0.4083 0.8287; neighbours 1 P at 1.57 Å, 2 Li at 1.97–2.14 Å, 1 V at 2.02 Å
O ×2 at 0.8654 0.4003 0.3287; neighbours 1 P at 1.57 Å, 2 Li at 1.95–2.18 Å, 1 V at 2.01 Å
O ×2 at 0.2298 0.4055 0.0162; neighbours 1 P at 1.57 Å, 2 Li at 2.00–2.14 Å, 1 V at 2.01 Å
O ×2 at 0.8479 0.0756 0.8451; neighbours 1 P at 1.50 Å, 1 Mn at 1.90 Å
O ×2 at 0.9291 0.2300 0.1819; neighbours 1 P at 1.55 Å, 1 Li at 1.94 Å, 1 Mn at 1.97 Å
O ×2 at 0.4718 0.3039 0.9975; neighbours 1 P at 1.54 Å, 1 Li at 1.92 Å, 1 V at 1.99 Å
O ×2 at 0.9712 0.3053 0.5012; neighbours 1 P at 1.54 Å, 1 Li at 1.92 Å, 1 V at 2.00 Å
O ×2 at 0.2591 0.2440 0.1219; neighbours 1 P at 1.52 Å, 1 Li at 1.87 Å, 1 Mn at 2.21 Å
O ×2 at 0.1386 0.0777 0.9427; neighbours 1 P at 1.51 Å, 1 Mn at 1.89 Å
O ×2 at 0.5086 0.3999 0.3530; neighbours 1 P at 1.56 Å, 2 Li at 1.97–2.15 Å, 1 V at 2.03 Å
O ×2 at 0.6799 0.2355 0.8123; neighbours 1 P at 1.53 Å, 1 Li at 1.92 Å, 1 V at 2.02 Å
O ×2 at 0.1728 0.2304 0.3093; neighbours 1 P at 1.54 Å, 1 Li at 1.92 Å, 1 Mn at 2.00 Å
O ×2 at 0.3193 0.3087 0.4820; neighbours 1 P at 1.53 Å, 1 Li at 1.95 Å, 1 V at 2.00 Å
O ×2 at 0.6748 0.3042 0.1650; neighbours 1 P at 1.54 Å, 1 Li at 1.94 Å, 1 V at 2.00 Å
O ×2 at 0.1798 0.3151 0.6652; neighbours 1 P at 1.54 Å, 1 Li at 1.93 Å, 1 V at 1.96 Å
O ×2 at 0.3665 0.9247 0.7540; neighbours 1 P at 1.49 Å, 1 V at 2.00 Å
O ×2 at 0.8596 0.9178 0.2587; neighbours 1 P at 1.48 Å, 1 Mn at 2.05 Å
O ×2 at 0.7283 0.4032 0.5177; neighbours 1 P at 1.57 Å, 2 Li at 1.98–2.19 Å, 1 V at 2.01 Å
O ×2 at 0.3436 0.0756 0.3472; neighbours 1 P at 1.50 Å, 1 V at 1.92 Å
O ×2 at 0.4381 0.2438 0.6822; neighbours 1 P at 1.54 Å, 1 Li at 1.92 Å, 1 V at 2.03 Å
O ×2 at 0.7546 0.2391 0.6236; neighbours 1 P at 1.53 Å, 1 Li at 1.90 Å, 1 V at 2.09 Å
O ×2 at 0.6392 0.0762 0.4436; neighbours 1 P at 1.50 Å, 1 V at 1.94 Å
Volume 444.0 Å³ per formula unit, formation energy -2395 kcal/mol

* * *

Crystal structure (±0.03 eV per atom)

### Li2MnV3O8
Space group R3 (No. 146), 168 atoms in the conventional cell
Cell: a = 11.741 Å, c = 14.442 Å
Li ×9 at 0.9944 0.2431 0.8803; neighbours 6 O at 2.04–2.21 Å
Li ×9 at 0.0049 0.5036 0.7487; neighbours 4 O at 1.92–2.02 Å
Li ×3 at 0.6667 0.3333 0.0824; neighbours 4 O at 1.94–1.98 Å
Li ×3 at 0.6667 0.3333 0.6973; neighbours 6 O at 2.02–2.21 Å
Mn ×9 at 0.3393 0.1677 0.6703; neighbours 4 O at 1.99–2.02 Å
Mn ×3 at 0.6667 0.3333 0.3274; neighbours 4 O at 2.00–2.03 Å
V ×9 at 0.8258 0.1695 0.0459; neighbours 6 O at 1.79–1.99 Å, 1 V at 2.87 Å
V ×9 at 0.0028 0.7462 0.8799; neighbours 6 O at 1.81–1.99 Å
V ×9 at 0.7602 0.2645 0.8726; neighbours 6 O at 1.73–2.08 Å, 2 V at 2.87 Å
V ×9 at 0.8363 0.4133 0.5358; neighbours 6 O at 1.79–1.99 Å, 1 V at 2.87 Å
O ×9 at 0.7722 0.5192 0.1233; neighbours 2 V at 1.79–1.99 Å, 2 Li at 1.98–2.18 Å
O ×9 at 0.1053 0.4198 0.7926; neighbours 2 V at 1.79–1.97 Å, 2 Li at 1.98–2.21 Å
O ×9 at 0.0890 0.6801 0.7949; neighbours 1 Li at 1.92 Å, 3 V at 1.98 Å
O ×9 at 0.9179 0.8092 0.9624; neighbours 2 V at 1.92–1.97 Å, 1 Mn at 2.00 Å, 1 Li at 2.04 Å
O ×9 at 0.9027 0.5833 0.9537; neighbours 3 V at 1.98–2.06 Å, 1 Mn at 2.02 Å
O ×9 at 0.9006 0.3144 0.9603; neighbours 2 V at 1.92 Å, 1 Mn at 2.00 Å, 1 Li at 2.04 Å
O ×9 at 0.8413 0.6601 0.8083; neighbours 2 V at 1.93 Å, 1 Mn at 2.00 Å, 1 Li at 2.07 Å
O ×9 at 0.8227 0.4031 0.8035; neighbours 2 V at 1.73–2.08 Å, 2 Li at 2.02–2.21 Å
O ×3 at 0.6667 0.3333 0.9479; neighbours 1 Li at 1.94 Å, 3 V at 1.98 Å
O ×9 at 0.9935 0.5133 0.6129; neighbours 2 V at 1.81–1.96 Å, 2 Li at 1.97–2.17 Å
O ×9 at 0.7413 0.2555 0.6081; neighbours 2 V at 1.92–1.97 Å, 1 Mn at 1.99 Å, 1 Li at 2.02 Å
O ×3 at 0.6667 0.3333 0.4678; neighbours 3 V at 1.98 Å, 1 Mn at 2.03 Å
Volume 143.7 Å³ per formula unit, formation energy -34.22 eV per formula unit